Relaxed crystal structures (computed, machine-learned potential, ±3 kJ/mol per atom)

### Nd3ErW6O24
Space group P1 (No. 1), 34 atoms in the conventional cell
Cell: a = 6.893 Å, b = 6.895 Å, c = 11.414 Å, α = 100.73 °, β = 100.63 °, γ = 112.27 °
Nd ×1 at 0.5453 0.2917 0.5950; neighbours 8 O at 2.36–2.48 Å
Nd ×1 at 0.7871 0.0394 0.0924; neighbours 8 O at 2.37–2.50 Å
Nd ×1 at 0.4587 0.7107 0.4044; neighbours 8 O at 2.38–2.47 Å
Er ×1 at 0.2103 0.9541 0.9075; neighbours 8 O at 2.29–2.42 Å
W ×1 at 0.0441 0.7534 0.5555; neighbours 5 O at 1.74–2.16 Å
W ×1 at 0.7429 0.4589 0.9487; neighbours 5 O at 1.74–2.12 Å
W ×1 at 0.9642 0.2493 0.4490; neighbours 5 O at 1.74–2.17 Å
W ×1 at 0.2448 0.5337 0.0431; neighbours 5 O at 1.74–2.13 Å
W ×1 at 0.6343 0.8705 0.7525; neighbours 4 O at 1.76–1.81 Å
W ×1 at 0.3661 0.1324 0.2481; neighbours 4 O at 1.75–1.81 Å
O ×1 at 0.5771 0.1842 0.9592; neighbours 1 W at 1.84 Å, 1 Er at 2.31 Å, 1 Nd at 2.50 Å
O ×1 at 0.3205 0.9104 0.5446; neighbours 1 W at 1.84 Å, 2 Nd at 2.38–2.47 Å
O ×1 at 0.4064 0.8121 0.0353; neighbours 1 W at 1.85 Å, 1 Nd at 2.37 Å, 1 Er at 2.39 Å
O ×1 at 0.6876 0.0913 0.4584; neighbours 1 W at 1.84 Å, 2 Nd at 2.38–2.47 Å
O ×1 at 0.8429 0.9163 0.8901; neighbours 1 W at 1.81 Å, 1 Er at 2.41 Å, 1 Nd at 2.46 Å
O ×1 at 0.5861 0.6684 0.6110; neighbours 1 W at 1.81 Å, 2 Nd at 2.47 Å
O ×1 at 0.1665 0.0788 0.1040; neighbours 1 W at 1.81 Å, 1 Er at 2.37 Å, 1 Nd at 2.50 Å
O ×1 at 0.4167 0.3382 0.3889; neighbours 1 W at 1.81 Å, 2 Nd at 2.44–2.48 Å
O ×1 at 0.2575 0.3278 0.9343; neighbours 1 W at 1.74 Å, 1 Er at 2.42 Å
O ×1 at 0.1630 0.2324 0.5604; neighbours 1 W at 1.74 Å, 1 Nd at 2.45 Å
O ×1 at 0.7265 0.6572 0.0606; neighbours 1 W at 1.74 Å, 1 Nd at 2.45 Å
O ×1 at 0.8449 0.7729 0.4457; neighbours 1 W at 1.74 Å, 1 Nd at 2.47 Å
O ×1 at 0.0539 0.9057 0.7029; neighbours 1 W at 1.78 Å, 1 Er at 2.29 Å
O ×1 at 0.5920 0.4608 0.8047; neighbours 1 W at 1.78 Å, 1 Nd at 2.36 Å
O ×1 at 0.9627 0.0967 0.3038; neighbours 1 W at 1.79 Å, 1 Nd at 2.38 Å
O ×1 at 0.3944 0.5394 0.1902; neighbours 1 W at 1.79 Å, 1 Nd at 2.39 Å
O ×1 at 0.3808 0.7953 0.7853; neighbours 1 W at 1.76 Å, 1 Er at 2.35 Å
O ×1 at 0.7143 0.1300 0.7269; neighbours 1 W at 1.76 Å, 1 Nd at 2.41 Å
O ×1 at 0.6245 0.2083 0.2221; neighbours 1 W at 1.76 Å, 1 Nd at 2.40 Å
O ×1 at 0.2878 0.8783 0.2794; neighbours 1 W at 1.75 Å, 1 Nd at 2.41 Å
O ×1 at 0.0193 0.6011 0.9213; neighbours 2 W at 1.90–2.13 Å, 1 Er at 2.34 Å
O ×1 at 0.9111 0.4791 0.5817; neighbours 2 W at 1.87–2.17 Å, 1 Nd at 2.41 Å
O ×1 at 0.9707 0.3982 0.0715; neighbours 2 W at 1.88–2.12 Å, 1 Nd at 2.40 Å
O ×1 at 0.0946 0.5232 0.4217; neighbours 2 W at 1.87–2.16 Å, 1 Nd at 2.41 Å
Volume 473.5 Å³ per formula unit, formation energy -9151 kJ/mol

### NaBa2LaTi4O12
Space group I4/mmm (No. 139), 40 atoms in the conventional cell
Cell: a = 5.543 Å, c = 15.641 Å
Ba ×4 at 0.5000 0.5000 0.7473; neighbours 12 O at 2.77–2.83 Å
Na ×2 at 0.0000 0.0000 0.0000; neighbours 12 O at 2.75–2.77 Å
La ×2 at 0.5000 0.5000 0.0000; neighbours 12 O at 2.68–2.77 Å
Ti ×8 at 0.5000 0.0000 0.8781; neighbours 6 O at 1.91–2.00 Å
O ×16 at 0.7438 0.7438 0.8800; neighbours 2 Ti at 1.96 Å, 1 La at 2.68 Å, 1 Na at 2.75 Å, 2 Ba at 2.82 Å
O ×4 at 0.5000 0.0000 0.7500; neighbours 2 Ti at 2.00 Å, 4 Ba at 2.77 Å
O ×4 at 0.0000 0.5000 0.5000; neighbours 2 Ti at 1.91 Å, 2 Na at 2.77 Å, 2 La at 2.77 Å
Volume 240.3 Å³ per formula unit, formation energy -6496 kJ/mol